# Mixtures of solids and their lowest-energy products at 0 K (computed)

3 ZrI4 + 6 Mn → 4 MnI2 + 2 ZrI2 + ZrMn2
Formation energies (eV): ZrI4 -5.165; Mn 0.000; MnI2 -2.698; ZrI2 -3.118; ZrMn2 -0.647.
ΔE = 4×(-2.698) + 2×(-3.118) + 1×(-0.647) − 3×(-5.165) − 6×(0.000) ≈ -2.18 ± 0.4 eV

TaBr5 + YBr3: no products of lower energy found

CdO + Ir: no products of lower energy found

SiBr4 + InBr3: no products of lower energy found

WTe2 + SnTe: no products of lower energy found

30 In2Te3 + 15 Cs2Te → In2Te5 + 4 In7Te10 + 30 CsInTe2
Formation energies (eV): In2Te3 -1.96670; Cs2Te -3.67482; In2Te5 -2.00326; In7Te10 -6.87973; CsInTe2 -3.56820.
ΔE = 1×(-2.00326) + 4×(-6.87973) + 30×(-3.56820) − 30×(-1.96670) − 15×(-3.67482) ≈ -22.44 ± 1.2 eV

CuSe + 2 Rb → Cu + Rb2Se
Formation energies (eV): CuSe -0.4334; Rb 0.0000; Cu 0.0000; Rb2Se -3.7480.
ΔE = 1×(0.0000) + 1×(-3.7480) − 1×(-0.4334) − 2×(0.0000) ≈ -3.31 ± 0.15 eV

ScN + GdN: no products of lower energy found

Na2O + Sb2O5 → 2 NaSbO3
Formation energies (eV): Na2O -4.29; Sb2O5 -10.55; NaSbO3 -9.40.
ΔE = 2×(-9.40) − 1×(-4.29) − 1×(-10.55) = -3.96 ± 0.17 eV

Gd2O3 + Zn: no products of lower energy found

* * *

# ZrNI polymorphs (±7 meV/atom)

1) R-3m, 61.9 Å³ per formula unit, energy above the lowest 6 meV/atom; a = 3.707 Å, c = 31.224 Å
   Zr (0.333, 0.667, 0.874): 4 N at 2.14–2.18 Å, 3 I at 3.06 Å
   I (0.667, 0.333, 0.944): 3 Zr at 3.06 Å
   N (0.000, 0.000, 0.861): 4 Zr at 2.14–2.18 Å
2) Pmmn, 71.6 Å³ per formula unit, energy above the lowest 0 meV/atom; a = 3.723 Å, b = 4.101 Å, c = 9.374 Å; origin choice 2
   Zr (0.250, 0.750, 0.409): 4 N at 2.14–2.16 Å, 2 I at 2.95 Å
   I (0.750, 0.750, 0.166): 2 Zr at 2.95 Å
   N (0.250, 0.250, 0.474): 4 Zr at 2.14–2.16 Å

* * *

# Isostructural InG, G = N, P, As and Sb, P6_3mc (No. 186)

compound,a (Å),c (Å),volume per formula unit (Å³)
InN,3.525,5.686,30.6
InP,4.136,6.787,50.3
InAs,4.268,7.011,55.3
InSb,4.558,7.499,67.5

* * *

# Isostructural EIn, E = Nd, Gd, Dy, Ho, Er and Tm, Pm-3m (No. 221) (±0.05 eV/atom)

NdIn: a 3.815 Å; formation energy -0.623 eV/atom. GdIn: a 3.755 Å; formation energy -0.585 eV/atom. DyIn: a 3.714 Å; formation energy -0.593 eV/atom. HoIn: a 3.698 Å; formation energy -0.593 eV/atom. ErIn: a 3.684 Å; formation energy -0.575 eV/atom. TmIn: a 3.679 Å; formation energy -0.559 eV/atom.